# Crystal structures (calculated, from a machine-learned potential, ±0.03 eV per atom)

### KBaYB6O12
Space group R3 (No. 146), 63 atoms in the conventional cell
Cell: a = 7.158 Å, c = 17.415 Å
K ×3 at 0.3333 0.6667 0.4526
Ba ×3 at 0.3333 0.6667 0.8751
Y ×3 at 0.3333 0.6667 0.6642
B ×9 at 0.5055 0.6226 0.2512
B ×9 at 0.1675 0.7194 0.0828
O ×9 at 0.4120 0.0825 0.2536
O ×9 at 0.2326 0.2437 0.0823
O ×9 at 0.2908 0.4564 0.2500
O ×9 at 0.3849 0.8794 0.0828
Volume 257.6 Å³ per formula unit, formation energy -62.88 eV per formula unit

---

### KBa2Zn3B9O19
Space group P-1 (No. 2), 68 atoms in the conventional cell
Cell: a = 7.012 Å, b = 7.106 Å, c = 18.642 Å, α = 85.35 °, β = 89.88 °, γ = 60.47 °
K ×2 at 0.1538 0.0051 0.9216
Ba ×2 at 0.6407 0.8958 0.7762
Ba ×2 at 0.7141 0.6201 0.5706
Zn ×2 at 0.3664 0.2947 0.6223
Zn ×2 at 0.2938 0.5973 0.7561
Zn ×2 at 0.8261 0.6414 0.9495
B ×2 at 0.5272 0.5047 0.8975
B ×2 at 0.0041 0.0593 0.7517
B ×2 at 0.7451 0.4361 0.7287
B ×2 at 0.8363 0.9944 0.5995
B ×2 at 0.2413 0.3859 0.8809
B ×2 at 0.2116 0.7343 0.5713
B ×2 at 0.1272 0.3317 0.7547
B ×2 at 0.6346 0.1244 0.9143
B ×2 at 0.1015 0.1174 0.5725
O ×2 at 0.6406 0.0221 0.6162
O ×2 at 0.8080 0.9243 0.9231
O ×2 at 0.2591 0.9042 0.5642
O ×2 at 0.3099 0.3371 0.7207
O ×2 at 0.6608 0.2986 0.9327
O ×2 at 0.1351 0.4202 0.9467
O ×2 at 0.0252 0.8671 0.7402
O ×2 at 0.3699 0.5338 0.5640
O ×2 at 0.3327 0.5434 0.8638
O ×2 at 0.1428 0.2807 0.5616
O ×2 at 0.8906 0.1594 0.5903
O ×2 at 0.0870 0.4238 0.8227
O ×2 at 0.9972 0.7871 0.5840
O ×2 at 0.5431 0.6072 0.7146
O ×2 at 0.5828 0.6603 0.8936
O ×2 at 0.4387 0.1643 0.8834
O ×2 at 0.9184 0.4664 0.7095
O ×2 at 0.1738 0.0998 0.7600
O ×2 at 0.7868 0.2315 0.7561
Volume 402.4 Å³ per formula unit, formation energy -91.81 eV per formula unit

---

### NaLi3BaB6O12
Space group R-3 (No. 148), 138 atoms in the conventional cell
Cell: a = 9.396 Å, c = 18.548 Å
Ba ×6 at 0.3333 0.6667 0.5182
Na ×6 at 0.3333 0.6667 0.3354
Li ×18 at 0.5608 0.9403 0.2202
B ×18 at 0.6080 0.0138 0.0824
B ×18 at 0.1380 0.8276 0.9949
O ×18 at 0.5082 0.9217 0.3958
O ×18 at 0.3691 0.9051 0.2864
O ×18 at 0.6460 0.1092 0.2959
O ×18 at 0.5127 0.0158 0.1355
Volume 236.4 Å³ per formula unit, formation energy -64.02 eV per formula unit

---

### LiBa2B10O19
Space group P-1 (No. 2), 64 atoms in the conventional cell
Cell: a = 6.698 Å, b = 11.383 Å, c = 11.575 Å, α = 119.15 °, β = 90.15 °, γ = 106.96 °
Ba ×2 at 0.8197 0.6273 0.1215
Ba ×2 at 0.3307 0.6293 0.5966
Li ×2 at 0.6932 0.0334 0.4088
B ×2 at 0.0043 0.3516 0.1360
B ×2 at 0.1876 0.7275 0.3587
B ×2 at 0.5041 0.0669 0.8533
B ×2 at 0.9662 0.9290 0.7272
B ×2 at 0.3721 0.3840 0.1929
B ×2 at 0.8861 0.6907 0.6908
B ×2 at 0.5782 0.7822 0.4271
B ×2 at 0.3671 0.6917 0.9677
B ×2 at 0.1068 0.2638 0.4989
B ×2 at 0.4346 0.7447 0.2057
O ×2 at 0.4378 0.6573 0.0628
O ×2 at 0.0712 0.3496 0.4431
O ×2 at 0.0152 0.8911 0.6026
O ×2 at 0.5077 0.8991 0.2429
O ×2 at 0.8721 0.3650 0.0576
O ×2 at 0.0422 0.6648 0.7584
O ×2 at 0.4380 0.8429 0.0143
O ×2 at 0.5749 0.7261 0.2852
O ×2 at 0.3531 0.7718 0.4586
O ×2 at 0.8922 0.8385 0.7716
O ×2 at 0.5685 0.3871 0.1639
O ×2 at 0.2193 0.7071 0.2352
O ×2 at 0.9991 0.9257 0.1903
O ×2 at 0.9823 0.7003 0.3777
O ×2 at 0.6683 0.7123 0.4776
O ×2 at 0.6703 0.5978 0.6843
O ×2 at 0.7919 0.6382 0.8961
O ×2 at 0.4408 0.9191 0.7971
O ×2 at 0.6738 0.9402 0.5098
Volume 363.1 Å³ per formula unit, formation energy -83.84 eV per formula unit


# Crystal structures (±3 kJ/mol per atom)

### LiBaB9O15
Space group R3c (No. 161), 156 atoms in the conventional cell
Cell: a = 10.947 Å, c = 16.986 Å
Ba ×6 at 0.3333 0.6667 0.1684; neighbours 12 O at 2.90–3.05 Å
Li ×6 at 0.3333 0.6667 0.4222; neighbours 3 O at 1.88 Å
B ×18 at 0.0645 0.7967 0.1885; neighbours 3 O at 1.35–1.40 Å
B ×18 at 0.6662 0.7641 0.0834; neighbours 4 O at 1.46 Å
B ×18 at 0.9346 0.3976 0.1450; neighbours 3 O at 1.35–1.40 Å
O ×18 at 0.1115 0.8850 0.1262; neighbours 2 B at 1.35–1.47 Å, 1 Ba at 3.01 Å
O ×18 at 0.3183 0.3976 0.1936; neighbours 2 B at 1.35–1.46 Å, 1 Ba at 2.90 Å
O ×18 at 0.5557 0.4482 0.2071; neighbours 2 B at 1.35–1.47 Å, 1 Ba at 3.05 Å
O ×18 at 0.0647 0.4136 0.1398; neighbours 2 B at 1.35–1.46 Å, 1 Ba at 2.90 Å
O ×18 at 0.5048 0.6661 0.4169; neighbours 2 B at 1.40 Å, 1 Li at 1.88 Å
Volume 293.8 Å³ per formula unit, formation energy -7111 kJ/mol

---

### LiBa2B5O10
Space group P2_1/m (No. 11), 36 atoms in the conventional cell
Cell: a = 4.396 Å, b = 14.526 Å, c = 6.656 Å, β = 104.01 °
Ba ×4 at 0.8345 0.9117 0.1972; neighbours 11 O at 2.64–3.62 Å
Li ×2 at 0.4893 0.7500 0.4764; neighbours 4 O at 1.86–1.90 Å
B ×4 at 0.9402 0.1636 0.3242; neighbours 4 O at 1.46–1.48 Å
B ×2 at 0.2702 0.7500 0.0024; neighbours 3 O at 1.34–1.39 Å
B ×4 at 0.5483 0.9204 0.6777; neighbours 3 O at 1.33–1.41 Å
O ×4 at 0.2213 0.9136 0.6014; neighbours 2 B at 1.41–1.48 Å, 2 Ba at 2.81–2.91 Å
O ×2 at 0.1242 0.7500 0.5824; neighbours 2 B at 1.46 Å, 1 Li at 1.90 Å, 2 Ba at 3.48 Å
O ×2 at 0.4590 0.7500 0.1930; neighbours 1 B at 1.34 Å, 1 Li at 1.86 Å, 4 Ba at 2.87–3.62 Å
O ×4 at 0.6713 0.5132 0.8104; neighbours 1 B at 1.33 Å, 3 Ba at 2.64–2.73 Å
O ×4 at 0.7198 0.6457 0.6038; neighbours 2 B at 1.38–1.48 Å, 1 Li at 1.90 Å, 1 Ba at 2.99 Å
O ×4 at 0.1669 0.6675 0.9037; neighbours 2 B at 1.39–1.48 Å, 2 Ba at 2.94–3.31 Å
Volume 206.2 Å³ per formula unit, formation energy -5166 kJ/mol